Relaxed crystal structure (calculated, ±1.2 kcal/mol per atom)

### RbAlH4
Space group P2_1/m (No. 11), 12 atoms in the conventional cell
Cell: a = 5.087 Å, b = 5.603 Å, c = 7.290 Å, β = 109.31 °
Rb ×2 at 0.5981 0.7500 0.2586; neighbours 13 H at 2.77–3.67 Å
Al ×2 at 0.9439 0.7500 0.7853; neighbours 4 H at 1.61–1.62 Å
H ×4 at 0.8247 0.9828 0.6506; neighbours 1 Al at 1.62 Å, 3 Rb at 2.87–3.17 Å
H ×2 at 0.2808 0.7500 0.8460; neighbours 1 Al at 1.62 Å, 3 Rb at 2.91–3.02 Å
H ×2 at 0.1478 0.2500 0.0236; neighbours 1 Al at 1.61 Å, 4 Rb at 2.77–3.67 Å
Volume 98.1 Å³ per formula unit, formation energy -38 kcal/mol

* * *

Relaxed crystal structure (±0.05 eV/atom)

### SrAlH5
Space group P2_12_12_1 (No. 19), 28 atoms in the conventional cell
Cell: a = 4.431 Å, b = 5.141 Å, c = 12.532 Å
Sr ×4 at 0.7857 0.6448 0.1585; neighbours 12 H at 2.44–2.78 Å
Al ×4 at 0.8213 0.6321 0.4155; neighbours 6 H at 1.68–1.79 Å
H ×4 at 0.0241 0.8922 0.0123; neighbours 1 Al at 1.68 Å, 2 Sr at 2.44–2.47 Å
H ×4 at 0.6692 0.4105 0.3293; neighbours 1 Al at 1.71 Å, 3 Sr at 2.44–2.78 Å
H ×4 at 0.6931 0.8877 0.3419; neighbours 1 Al at 1.70 Å, 3 Sr at 2.50–2.66 Å
H ×4 at 0.1260 0.6365 0.3289; neighbours 1 Al at 1.73 Å, 3 Sr at 2.56–2.65 Å
H ×4 at 0.5166 0.6328 0.5045; neighbours 2 Al at 1.75–1.79 Å, 1 Sr at 2.55 Å
Volume 71.4 Å³ per formula unit, formation energy -0.397 eV/atom